Relaxed crystal structures (calculated, machine-learned potential, ±5 kJ/mol per atom)

### CeNi5
Space group P6/mmm (No. 191), 6 atoms in the conventional cell
Cell: a = 4.866 Å, c = 3.976 Å
Ce ×1 at 0.0000 0.0000 0.0000
Ni ×3 at 0.0000 0.5000 0.5000
Ni ×2 at 0.3333 0.6667 0.0000
Volume 81.5 Å³ per formula unit, formation energy -200 kJ/mol

---

### Li4Ni3Mn3Ti2O16
Space group Cm (No. 8), 56 atoms in the conventional cell
Cell: a = 10.051 Å, b = 5.643 Å, c = 9.312 Å, β = 92.04 °
Li ×2 at 0.3413 0.0000 0.1047
Li ×2 at 0.0047 0.0000 0.0069
Li ×2 at 0.4962 0.5000 0.5044
Li ×2 at 0.1672 0.5000 0.6035
Ti ×2 at 0.3294 0.0000 0.5036
Ti ×2 at 0.1667 0.5000 0.0049
Mn ×4 at 0.4121 0.2453 0.7839
Mn ×2 at 0.3285 0.5000 0.2810
Ni ×2 at 0.1692 0.0000 0.7869
Ni ×4 at 0.0855 0.7470 0.2865
O ×4 at 0.4071 0.2522 0.4042
O ×2 at 0.4809 0.0000 0.6659
O ×2 at 0.3435 0.0000 0.8942
O ×2 at 0.4909 0.5000 0.6917
O ×2 at 0.4962 0.5000 0.1951
O ×4 at 0.2663 0.2297 0.6582
O ×2 at 0.3367 0.5000 0.8977
O ×2 at 0.1583 0.0000 0.4057
O ×4 at 0.2501 0.7201 0.1567
O ×2 at 0.1704 0.5000 0.3865
O ×4 at 0.0767 0.7439 0.9078
O ×2 at 0.0247 0.5000 0.1649
Volume 263.9 Å³ per formula unit, formation energy -5702 kJ/mol

---

### Sr2DyBiO6
Space group P2_1/c (No. 14), 20 atoms in the conventional cell
Cell: a = 5.864 Å, b = 5.980 Å, c = 10.186 Å, β = 124.99 °
Sr ×4 at 0.2607 0.5433 0.7500
Dy ×2 at 0.0000 0.0000 0.5000
Bi ×2 at 0.5000 0.0000 0.0000
O ×4 at 0.1687 0.9689 0.7594
O ×4 at 0.6457 0.2846 0.9506
O ×4 at 0.7384 0.8013 0.9533
Volume 146.3 Å³ per formula unit, formation energy -2623 kJ/mol

---

### Ce2CdSb4
Space group P-4m2 (No. 115), 7 atoms in the conventional cell
Cell: a = 4.326 Å, c = 10.663 Å
Ce ×2 at 0.0000 0.5000 0.7629
Cd ×1 at 0.0000 0.0000 0.5000
Sb ×2 at 0.0000 0.5000 0.3299
Sb ×1 at 0.0000 0.0000 0.0000
Sb ×1 at 0.5000 0.5000 0.0000
Volume 199.5 Å³ per formula unit, formation energy -602 kJ/mol


Relaxed crystal structure (±0.03 eV/atom)

C4As2S2O
Space group P-1 (No. 2), 36 atoms in the conventional cell
Cell: a = 4.413 Å, b = 10.418 Å, c = 14.992 Å, α = 104.49 °, β = 98.41 °, γ = 90.13 °
As ×2; neighbours 1 O at 1.79 Å, 1 C at 1.98 Å, 1 S at 2.28 Å
As ×2; neighbours 1 O at 1.79 Å, 1 C at 1.98 Å, 1 S at 2.28 Å
As ×2; neighbours 1 O at 1.81 Å, 1 C at 1.94 Å, 1 S at 2.33 Å
As ×2; neighbours 1 O at 1.81 Å, 1 C at 1.94 Å, 1 S at 2.33 Å
C ×2; neighbours 2 C at 1.27–1.33 Å
C ×2; neighbours 2 C at 1.27–1.33 Å
C ×2; neighbours 1 C at 1.33 Å, 1 S at 1.77 Å, 1 As at 1.98 Å
C ×2; neighbours 1 C at 1.33 Å, 1 S at 1.77 Å, 1 As at 1.98 Å
C ×2; neighbours 1 C at 1.30 Å, 1 S at 1.97 Å
C ×2; neighbours 1 C at 1.31 Å, 1 S at 1.97 Å
C ×2; neighbours 1 C at 1.30 Å, 1 S at 1.80 Å, 1 As at 1.94 Å
C ×2; neighbours 1 C at 1.31 Å, 1 S at 1.80 Å, 1 As at 1.94 Å
S ×2; neighbours 1 C at 1.77 Å, 1 As at 2.28 Å
S ×2; neighbours 1 C at 1.77 Å, 1 As at 2.28 Å
S ×2; neighbours 2 C at 1.80–1.97 Å, 1 As at 2.33 Å
S ×2; neighbours 2 C at 1.80–1.97 Å, 1 As at 2.33 Å
O ×2; neighbours 2 As at 1.79–1.81 Å
O ×2; neighbours 2 As at 1.79–1.81 Å
Volume 164.9 Å³ per formula unit, formation energy 0.529 eV/atom